Relaxed crystal structures (calculated, from a machine-learned potential, ±0.03 eV per atom)

Li2Cr4O13
Space group C222_1 (No. 20), 76 atoms in the conventional cell
Cell: a = 7.282 Å, b = 16.753 Å, c = 8.926 Å
Li ×8 at 0.2312 0.6495 0.6145
Cr ×8 at 0.7353 0.5551 0.2341
Cr ×8 at 0.7069 0.6561 0.5270
O ×8 at 0.8286 0.5242 0.8275
O ×4 at 0.5000 0.5394 0.2500
O ×8 at 0.1893 0.5767 0.0897
O ×8 at 0.7781 0.6269 0.1222
O ×8 at 0.5051 0.6283 0.5810
O ×8 at 0.1606 0.6681 0.8307
O ×8 at 0.6955 0.7362 0.4282
Volume 272.3 Å³ per formula unit, formation energy -32.29 eV per formula unit

LiCr2O4
Space group P-1 (No. 2), 7 atoms in the conventional cell
Cell: a = 2.849 Å, b = 4.630 Å, c = 4.642 Å, α = 90.44 °, β = 90.67 °, γ = 90.64 °
Li ×1 at 0.0000 0.0000 0.5000
Cr ×1 at 0.5000 0.5000 0.5000
Cr ×1 at 0.0000 0.0000 0.0000
O ×2 at 0.4988 0.1696 0.7620
O ×2 at 0.9910 0.6712 0.7158
Volume 61.2 Å³ per formula unit, formation energy -14.84 eV per formula unit

Li2Cr3O10
Space group P2_1/c (No. 14), 60 atoms in the conventional cell
Cell: a = 6.081 Å, b = 17.616 Å, c = 7.841 Å, β = 104.90 °
Li ×4 at 0.2828 0.6234 0.0219
Li ×4 at 0.2358 0.3651 0.9306
Cr ×4 at 0.3279 0.0985 0.0630
Cr ×4 at 0.4804 0.7872 0.1873
Cr ×4 at 0.8898 0.9943 0.2699
O ×4 at 0.7497 0.9888 0.0370
O ×4 at 0.5339 0.1409 0.9826
O ×4 at 0.8913 0.8503 0.9841
O ×4 at 0.7330 0.2692 0.8732
O ×4 at 0.2737 0.4555 0.1247
O ×4 at 0.7141 0.7425 0.1996
O ×4 at 0.8746 0.4475 0.1874
O ×4 at 0.4864 0.8287 0.3750
O ×4 at 0.5814 0.5891 0.2245
O ×4 at 0.0671 0.5836 0.1700
Volume 202.9 Å³ per formula unit, formation energy -26.26 eV per formula unit